Polymorphs of LiMnN (calculated, ±0.5 kcal/mol)

A) Pnma, 31.1 Å³ per formula unit, energy above the lowest 0.0 kcal/mol
   Li: 4 N at 2.11–2.41 Å
   Mn: 4 N at 2.10–2.18 Å, 2 Mn at 2.65 Å
   N: 4 Mn at 2.10–2.18 Å, 4 Li at 2.11–2.41 Å
B) P-6m2, 39.1 Å³ per formula unit, energy above the lowest 20.7 kcal/mol
   Li: 3 N at 2.02 Å
   Mn: 2 N at 1.84 Å
   N: 2 Mn at 1.84 Å, 3 Li at 2.02 Å

* * *

Polymorphs of LiMnNbO4 (±5 kJ/mol)

a) P4_322, 80.5 Å³ per formula unit, energy above the lowest 0.0 kJ/mol
   Li: 6 O at 2.02–2.30 Å
   Mn: 4 O at 2.03 Å
   Nb: 6 O at 1.87–2.15 Å
   O: 1 Nb at 1.87 Å, 2 Li at 2.02–2.17 Å, 1 Mn at 2.03 Å
   O: 2 Nb at 1.98–2.15 Å, 1 Mn at 2.04 Å, 1 Li at 2.30 Å
b) I2_12_12_1, 83.5 Å³ per formula unit, energy above the lowest 60.9 kJ/mol
   Li: 4 O at 1.99–2.16 Å
   Mn: 6 O at 2.09–2.24 Å
   Nb: 6 O at 1.91–2.19 Å
   O: 1 Nb at 1.94 Å, 1 Li at 1.99 Å, 2 Mn at 2.09–2.20 Å
   O: 2 Nb at 1.91–2.19 Å, 1 Li at 2.16 Å, 1 Mn at 2.24 Å
c) P4_322, 80.2 Å³ per formula unit, energy above the lowest 32.5 kJ/mol
   Li: 6 O at 2.08–2.26 Å
   Mn: 6 O at 2.13–2.20 Å
   Nb: 4 O at 1.84–1.87 Å
   O: 1 Nb at 1.84 Å, 2 Li at 2.08–2.17 Å, 1 Mn at 2.13 Å
   O: 1 Nb at 1.87 Å, 2 Mn at 2.16–2.20 Å, 1 Li at 2.26 Å

* * *

Polymorphs of LiMnO2 (±7 meV/atom)

a) I4_1/amd, 35.0 Å³ per formula unit, relative energy 20 meV/atom
   Li: 6 O at 2.08–2.17 Å
   Mn: 6 O at 1.90–2.08 Å
   O: 3 Mn at 1.90–2.08 Å, 3 Li at 2.08–2.17 Å
b) C2/c, 37.3 Å³ per formula unit, relative energy 71 meV/atom
   Li: 6 O at 2.04–2.28 Å
   Li: 4 O at 1.85–2.17 Å
   Mn: 6 O at 1.91–2.42 Å
   Mn: 6 O at 1.90–2.22 Å
   O: 2 Li at 1.85–2.04 Å, 3 Mn at 1.90–2.22 Å
   O: 3 Mn at 1.94–2.42 Å, 3 Li at 2.11–2.28 Å
c) Pnnm, 35.7 Å³ per formula unit, relative energy 48 meV/atom
   Li: 6 O at 2.07–2.15 Å
   Mn: 6 O at 1.92–2.28 Å, 2 Mn at 2.79 Å
   O: 3 Mn at 1.92–2.28 Å, 3 Li at 2.07–2.15 Å
d) Pmmn, 36.2 Å³ per formula unit, relative energy 0 meV/atom
   Li: 6 O at 2.03–2.25 Å
   Mn: 6 O at 1.90–2.26 Å, 2 Mn at 2.80 Å
   O: 2 Mn at 1.90 Å, 4 Li at 2.03–2.25 Å
   O: 4 Mn at 1.95–2.26 Å, 2 Li at 2.15 Å

* * *

Polymorphs of LiMnP (±0.5 kcal/mol)

A) P4/nmm, 49.6 Å³ per formula unit, relative energy 0.0 kcal/mol
   Li: 4 P at 2.57 Å, 4 Li at 2.90 Å, 2 Mn at 2.96 Å
   Mn: 4 P at 2.49 Å, 4 Mn at 2.90 Å, 2 Li at 2.96 Å
   P: 4 Mn at 2.49 Å, 4 Li at 2.57 Å

B) P4/nmm, 47.2 Å³ per formula unit, relative energy 2.6 kcal/mol
   Li: 5 P at 2.53–2.86 Å, 4 Mn at 2.99 Å
   Mn: 4 P at 2.43 Å, 4 Mn at 2.75 Å, 4 Li at 2.99 Å
   P: 4 Mn at 2.43 Å, 5 Li at 2.53–2.86 Å